Crystal structure (computed, ±0.7 kcal/mol per atom)

KNaNbOF5
Space group Pna2_1 (No. 33), 36 atoms in the conventional cell
Cell: a = 11.834 Å, b = 5.841 Å, c = 8.089 Å
K ×4 at 0.5402 0.0336 0.2996
Na ×4 at 0.8623 0.0475 0.0464
Nb ×4 at 0.6506 0.5417 0.0388
O ×4 at 0.7767 0.4017 0.9978
F ×4 at 0.5456 0.2850 0.0037
F ×4 at 0.6391 0.4626 0.2727
F ×4 at 0.7890 0.3376 0.6027
F ×4 at 0.8747 0.1502 0.3144
F ×4 at 0.5033 0.2824 0.5766
Volume 139.8 Å³ per formula unit, formation energy -660 kcal/mol